## L5Si3O13, L = La, Pr, Nd and Tb, space group P6_3/m (No. 176) (computed, ±0.03 eV per atom)

compound,a (Å),c (Å),energy of formation (eV per formula unit)
La5Si3O13,9.792,7.094,-75.05
Pr5Si3O13,9.581,7.092,-75.03
Nd5Si3O13,9.534,7.057,-75.29
Tb5Si3O13,9.365,6.854,-75.65

* * *

## CaAHg2, A = Pr, Nd, Pm, Sm, Tb, Dy, Tm, Yb and Lu, space group Fm-3m (No. 225) (±5 kJ/mol per atom)

| compound | a (Å) | volume per formula unit (Å³) | A–Hg distance (Å) | formation energy from the elements (kJ/mol) |
| --- | --- | --- | --- | --- |
| CaPrHg2 | 7.505 | 105.7 | 3.25 | -246 |
| CaNdHg2 | 7.480 | 104.6 | 3.24 | -246 |
| CaPmHg2 | 7.458 | 103.7 | 3.23 | -244 |
| CaSmHg2 | 7.446 | 103.2 | 3.22 | -244 |
| CaTbHg2 | 7.380 | 100.5 | 3.20 | -239 |
| CaDyHg2 | 7.365 | 99.9 | 3.19 | -241 |
| CaTmHg2 | 7.324 | 98.2 | 3.17 | -235 |
| CaYbHg2 | 7.442 | 103.0 | 3.22 | -235 |
| CaLuHg2 | 7.290 | 96.9 | 3.16 | -229 |